Relaxed crystal structure (computed, ±0.03 eV/atom)

V4O3F9
Space group P1 (No. 1), 32 atoms in the conventional cell
Cell: a = 5.084 Å, b = 5.284 Å, c = 16.949 Å, α = 88.77 °, β = 81.70 °, γ = 61.31 °
V ×1 at 0.7508 0.6223 0.8756
V ×1 at 0.7431 0.1120 0.3683
V ×1 at 0.5176 0.2665 0.7492
V ×1 at 0.4972 0.7565 0.2511
V ×1 at 0.2157 0.8987 0.6240
V ×1 at 0.2438 0.3507 0.1310
V ×1 at 0.9854 0.9789 0.0015
V ×1 at 0.9697 0.5262 0.4940
O ×1 at 0.7897 0.7977 0.4400
O ×1 at 0.8486 0.7979 0.9629
O ×1 at 0.8568 0.0799 0.6611
O ×1 at 0.6498 0.4489 0.7897
O ×1 at 0.6857 0.9603 0.2939
O ×1 at 0.2721 0.0869 0.1868
F ×1 at 0.3323 0.8460 0.9166
F ×1 at 0.7727 0.3202 0.9416
F ×1 at 0.7277 0.9256 0.8100
F ×1 at 0.3504 0.0321 0.7071
F ×1 at 0.3239 0.3377 0.4105
F ×1 at 0.3134 0.5484 0.2157
F ×1 at 0.1677 0.3953 0.8341
F ×1 at 0.1835 0.9151 0.3407
F ×1 at 0.1842 0.7020 0.5352
F ×1 at 0.2764 0.5570 0.6832
F ×1 at 0.7393 0.4344 0.3133
F ×1 at 0.8224 0.2774 0.4608
F ×1 at 0.8117 0.6033 0.1610
F ×1 at 0.1706 0.2171 0.0374
F ×1 at 0.6701 0.6556 0.5873
F ×1 at 0.2243 0.6906 0.0692
F ×1 at 0.2290 0.1856 0.5556
F ×1 at 0.6746 0.1733 0.0916
Volume 197.3 Å³ per formula unit, formation energy -2.937 eV/atom